Polymorphs of Cu3As2O8 (calculated, ±7 meV/atom)

A) P2_1/c, 146.5 Å³ per formula unit, relative energy 0 meV/atom
   Cu: 4 to 5 O at 1.92–2.28 Å
   As: 4 O at 1.67–1.71 Å
   O: 1 As at 1.67–1.71 Å, 1 to 2 Cu at 1.92–2.28 Å

B) P2_1/c, 152.6 Å³ per formula unit, relative energy 7 meV/atom
   Cu: 5 O at 1.90–2.35 Å
   As: 4 O at 1.66–1.70 Å
   O: 1 As at 1.66–1.70 Å, 1 to 2 Cu at 1.90–2.35 Å

C) P-1, 150.7 Å³ per formula unit, relative energy 2 meV/atom
   Cu: 4 to 5 O at 1.91–2.37 Å
   As: 4 O at 1.65–1.71 Å
   O: 1 As at 1.65–1.71 Å, 1 to 2 Cu at 1.91–2.37 Å

* * *

Polymorphs of CuAs2

A) Pnnm, 53.0 Å³ per formula unit, relative energy 0 meV/atom; a = 4.637 Å, b = 6.008 Å, c = 3.803 Å
   Cu (0.500, 0.000, 0.000): 6 As at 2.44–2.46 Å
   As (0.293, 0.373, 0.000): 3 Cu at 2.44–2.46 Å, 1 As at 2.45 Å
B) I4/mcm, 49.4 Å³ per formula unit, relative energy 145 meV/atom; a = 6.142 Å, c = 5.233 Å
   Cu (0.000, 0.000, 0.750): 2 Cu at 2.62 Å, 8 As at 2.70 Å
   As (0.142, 0.642, 0.500): 1 As at 2.47 Å, 4 Cu at 2.70 Å
C) Fm-3m, 53.5 Å³ per formula unit, relative energy 109 meV/atom; a = 5.980 Å
   Cu (0.000, 0.500, 0.500): 8 As at 2.59 Å
   As (0.250, 0.750, 0.750): 4 Cu at 2.59 Å

* * *

Polymorphs of Cu3AsO7 (±1.7 kcal/mol)

A) P-1, 130.7 Å³ per formula unit, relative energy 11.2 kcal/mol
   Cu: 4 to 6 O at 1.78–2.47 Å
   As: 4 O at 1.65–1.74 Å
   O: 0 to 1 As at 1.65–1.74 Å, 1 to 3 Cu at 1.78–2.47 Å

B) P1, 135.6 Å³ per formula unit, relative energy 0.0 kcal/mol
   Cu: 5 O at 1.81–2.46 Å
   As: 4 O at 1.64–1.76 Å
   O: 0 to 1 As at 1.64–1.76 Å, 1 to 3 Cu at 1.81–2.46 Å

* * *

Polymorphs of MgCu4As4S4 (±7 meV/atom)

1) Pm, 245.1 Å³ per formula unit, energy above the lowest 10 meV/atom
   Mg: 3 S at 2.46–2.52 Å, 2 As at 2.71–2.89 Å
   Cu: 3 S at 2.24–2.35 Å, 1 As at 2.43–2.48 Å
   As: 0 to 1 S at 2.24 Å, 1 Cu at 2.43–2.48 Å, 2 As at 2.41–2.49 Å, 0 to 2 Mg at 2.71–2.89 Å
   S: 0 to 1 As at 2.24 Å, 3 Cu at 2.24–2.35 Å, 0 to 2 Mg at 2.46–2.52 Å
2) P1, 259.3 Å³ per formula unit, energy above the lowest 0 meV/atom
   Mg: 2 S at 2.43 Å, 1 As at 2.66 Å
   Cu: 3 S at 2.22–2.33 Å, 0 to 1 As at 2.37 Å
   As: 0 to 1 S at 2.23 Å, 0 to 1 Cu at 2.37 Å, 2 As at 2.44–2.49 Å, 0 to 1 Mg at 2.66 Å
   S: 3 Cu at 2.22–2.33 Å, 0 to 1 As at 2.23 Å, 0 to 2 Mg at 2.43 Å
3) Pm, 249.5 Å³ per formula unit, energy above the lowest 13 meV/atom
   Mg: 4 S at 2.51–2.73 Å, 1 As at 2.78 Å
   Cu: 2 to 3 S at 2.22–2.38 Å, 1 As at 2.29–2.40 Å
   As: 1 Cu at 2.29–2.40 Å, 2 As at 2.49 Å, 0 to 1 Mg at 2.78 Å, 0 to 1 S at 2.22–2.28 Å
   S: 2 to 3 Cu at 2.22–2.38 Å, 0 to 2 Mg at 2.51–2.73 Å, 0 to 1 As at 2.22–2.28 Å

* * *

ZCuAs2 (P4/nmm), Z = Gd, Tb, Ho, Er, Tm and Lu (±0.05 eV/atom)

- GdCuAs2: a 3.896 Å, c 9.834 Å, volume per formula unit 74.7 Å³, Z–As distance 2.94 Å, energy of formation −0.976 eV/atom
- TbCuAs2: a 3.880 Å, c 9.780 Å, volume per formula unit 73.6 Å³, Z–As distance 2.92 Å, energy of formation −0.978 eV/atom
- HoCuAs2: a 3.863 Å, c 9.713 Å, volume per formula unit 72.5 Å³, Z–As distance 2.90 Å, energy of formation −0.973 eV/atom
- ErCuAs2: a 3.854 Å, c 9.683 Å, volume per formula unit 71.9 Å³, Z–As distance 2.89 Å, energy of formation −0.966 eV/atom
- TmCuAs2: a 3.843 Å, c 9.670 Å, volume per formula unit 71.4 Å³, Z–As distance 2.88 Å, energy of formation −0.945 eV/atom
- LuCuAs2: a 3.823 Å, c 9.649 Å, volume per formula unit 70.5 Å³, Z–As distance 2.86 Å, energy of formation −0.905 eV/atom

* * *

Polymorphs of Cu4As2O9 (±2 kcal/mol)

1) P-1, 178.8 Å³ per formula unit, energy above the lowest 0.2 kcal/mol; a = 6.396 Å, b = 7.633 Å, c = 8.220 Å, α = 98.8 °, β = 112.3 °, γ = 98.3 °
   Cu: 4 to 6 O at 1.90–2.47 Å
   As: 4 O at 1.66–1.72 Å
   O: 0 to 1 As at 1.66–1.72 Å, 2 to 4 Cu at 1.90–2.47 Å
2) Pnma, 180.9 Å³ per formula unit, energy above the lowest 0.0 kcal/mol; a = 8.247 Å, b = 6.377 Å, c = 13.758 Å
   Cu: 5 O at 1.86–2.34 Å
   As: 4 O at 1.64–1.70 Å
   O: 0 to 1 As at 1.64–1.70 Å, 1 to 4 Cu at 1.86–2.34 Å

* * *

Crystal structures (±1.2 kcal/mol per atom)

Cu3As
Space group P6_3/mmc (No. 194), 8 atoms in the conventional cell
Cell: a = 5.314 Å, c = 4.212 Å
Cu ×6 at 0.3271 0.1636 0.7500; neighbours 8 Cu at 2.59–2.71 Å, 4 As at 2.62–2.66 Å
As ×2 at 0.6667 0.3333 0.2500; neighbours 12 Cu at 2.62–2.66 Å
Volume 51.5 Å³ per formula unit, formation energy -3 kcal/mol
Same arrangement of atoms: Tc3Co, PmSm3, Mg3Hf, Pm3Ho

DyCuAs2
Space group C2/m (No. 12), 16 atoms in the conventional cell
Cell: a = 5.488 Å, b = 5.466 Å, c = 9.754 Å, β = 90.46 °
Dy ×4 at 0.2456 0.0000 0.2371; neighbours 8 As at 2.90–3.03 Å, 4 Cu at 3.21 Å, 4 Dy at 3.87 Å
Cu ×4 at 0.0000 0.2499 0.5000; neighbours 4 As at 2.50 Å, 4 Cu at 2.73 Å, 4 Dy at 3.21 Å
As ×4 at 0.5000 0.2369 0.0000; neighbours 3 As at 2.59–2.75 Å, 4 Dy at 3.00–3.03 Å
As ×4 at 0.2525 0.0000 0.6626; neighbours 4 Cu at 2.50 Å, 4 Dy at 2.90 Å
Volume 73.1 Å³ per formula unit, formation energy -90 kcal/mol

DyCuZnAs2
Space group P3m1 (No. 156), 5 atoms in the conventional cell
Cell: a = 4.091 Å, c = 6.660 Å
Dy ×1 at 0.0000 0.0000 0.0156; neighbours 6 As at 2.83–2.94 Å, 3 Cu at 3.29 Å, 3 Zn at 3.53 Å, 6 Dy at 4.09 Å
Zn ×1 at 0.3333 0.6667 0.6220; neighbours 4 As at 2.48–2.52 Å, 3 Cu at 2.94 Å, 3 Dy at 3.53 Å
Cu ×1 at 0.6667 0.3333 0.3602; neighbours 4 As at 2.47–2.61 Å, 3 Zn at 2.94 Å, 3 Dy at 3.29 Å
As ×1 at 0.6667 0.3333 0.7521; neighbours 3 Zn at 2.52 Å, 1 Cu at 2.61 Å, 3 Dy at 2.94 Å
As ×1 at 0.3333 0.6667 0.2501; neighbours 3 Cu at 2.47 Å, 1 Zn at 2.48 Å, 3 Dy at 2.83 Å
Volume 96.5 Å³ per formula unit, formation energy -96 kcal/mol
Same arrangement of atoms: MgYAlGe2

EuCu4As2
Space group R-3m (No. 166), 21 atoms in the conventional cell
Cell: a = 4.152 Å, c = 23.023 Å
Eu ×3 at 0.3333 0.6667 0.6667; neighbours 6 As at 3.07 Å, 8 Cu at 3.31–3.40 Å, 6 Eu at 4.15 Å
Cu ×6 at 0.0000 0.0000 0.4381; neighbours 3 As at 2.45 Å, 7 Cu at 2.56–3.09 Å, 3 Eu at 3.40 Å
Cu ×6 at 0.6667 0.3333 0.4769; neighbours 4 As at 2.45–2.77 Å, 9 Cu at 2.56–3.09 Å, 1 Eu at 3.31 Å
As ×6 at 0.6667 0.3333 0.5834; neighbours 7 Cu at 2.45–2.77 Å, 3 Eu at 3.07 Å
Volume 114.6 Å³ per formula unit, formation energy -79 kcal/mol
Same arrangement of atoms: CaCu4As2, EuAg4Sb2, SrCu4As2

* * *

Polymorphs of Cu3As (±3 kJ/mol)

a) P-3c1, 53.1 Å³ per formula unit, energy above the lowest 12.9 kJ/mol; a = 7.049 Å, c = 7.398 Å
   Cu (0.000, 0.000, 0.000): 6 Cu at 2.61 Å, 6 As at 2.87 Å
   Cu (0.333, 0.667, 0.165): 3 As at 2.51 Å, 9 Cu at 2.67–2.71 Å
   Cu (0.673, 0.059, 0.083): 4 As at 2.43–2.94 Å, 8 Cu at 2.47–2.82 Å
   As (0.311, 0.000, 0.250): 12 Cu at 2.43–2.94 Å
b) Pm-3m, 51.2 Å³ per formula unit, energy above the lowest 5.7 kJ/mol; a = 3.712 Å
   Cu (0.000, 0.500, 0.500): 8 Cu at 2.62 Å, 4 As at 2.62 Å
   As (0.000, 0.000, 0.000): 12 Cu at 2.62 Å
c) P6_3/mmc, 51.5 Å³ per formula unit, energy above the lowest 6.6 kJ/mol; a = 5.314 Å, c = 4.212 Å
   Cu (0.327, 0.164, 0.750): 8 Cu at 2.59–2.71 Å, 4 As at 2.62–2.66 Å
   As (0.667, 0.333, 0.250): 12 Cu at 2.62–2.66 Å
d) I-43d, 55.1 Å³ per formula unit, energy above the lowest 0.0 kJ/mol; a = 9.587 Å
   Cu (0.566, 0.131, 0.219): 3 As at 2.40–2.59 Å, 8 Cu at 2.58–2.92 Å
   As (0.718, 0.718, 0.718): 9 Cu at 2.40–2.59 Å

* * *

Crystal structures (±5 kJ/mol per atom)

Cu3As2O8
Space group P2_1/c (No. 14), 52 atoms in the conventional cell
Cell: a = 6.294 Å, b = 8.611 Å, c = 11.273 Å, β = 92.24 °
Cu ×4 at 0.2425 0.1644 0.6315; neighbours 5 O at 1.90–2.15 Å
Cu ×4 at 0.6172 0.0309 0.8770; neighbours 5 O at 1.90–2.35 Å
Cu ×4 at 0.9065 0.1899 0.4325; neighbours 5 O at 1.93–2.15 Å
As ×4 at 0.4142 0.1140 0.3687; neighbours 4 O at 1.66–1.70 Å
As ×4 at 0.8956 0.0604 0.1510; neighbours 4 O at 1.67–1.70 Å
O ×4 at 0.6027 0.2409 0.4181; neighbours 1 As at 1.69 Å, 2 Cu at 1.96–2.02 Å
O ×4 at 0.9587 0.2417 0.1048; neighbours 1 As at 1.70 Å, 2 Cu at 1.97–2.04 Å
O ×4 at 0.2023 0.1299 0.4558; neighbours 1 As at 1.69 Å, 2 Cu at 1.94–2.01 Å
O ×4 at 0.0842 0.9305 0.1191; neighbours 1 As at 1.68 Å, 2 Cu at 1.91–2.15 Å
O ×4 at 0.3412 0.1553 0.2257; neighbours 1 As at 1.70 Å, 2 Cu at 1.97–2.00 Å
O ×4 at 0.6713 0.9968 0.0830; neighbours 1 As at 1.67 Å, 2 Cu at 1.90–2.35 Å
O ×4 at 0.4824 0.9277 0.3661; neighbours 1 As at 1.66 Å, 1 Cu at 1.90 Å
O ×4 at 0.8689 0.0516 0.2986; neighbours 1 As at 1.68 Å, 2 Cu at 1.93–2.15 Å
Volume 152.6 Å³ per formula unit, formation energy -1525 kJ/mol

Rb6MgFe2O6
Space group P1 (No. 1), 15 atoms in the conventional cell
Cell: a = 6.149 Å, b = 7.168 Å, c = 7.970 Å, α = 99.46 °, β = 102.79 °, γ = 102.18 °
Rb ×1 at 0.5058 0.1071 0.1420; neighbours 6 O at 2.87–3.30 Å
Rb ×1 at 0.4572 0.7659 0.8079; neighbours 5 O at 2.77–3.61 Å
Rb ×1 at 0.2929 0.5855 0.1774; neighbours 4 O at 2.69–3.05 Å
Rb ×1 at 0.7557 0.4244 0.9136; neighbours 5 O at 2.87–3.03 Å
Rb ×1 at 0.0137 0.2549 0.4778; neighbours 4 O at 2.81–3.00 Å
Rb ×1 at 0.8737 0.7483 0.4895; neighbours 5 O at 2.75–3.45 Å
Mg ×1 at 0.4391 0.0769 0.5756; neighbours 3 O at 1.91–1.93 Å
Fe ×1 at 0.0247 0.0688 0.8417; neighbours 4 O at 1.92–2.15 Å
Fe ×1 at 0.9870 0.9181 0.1357; neighbours 4 O at 1.85–1.94 Å
O ×1 at 0.2225 0.9459 0.3520; neighbours 1 Mg at 1.92 Å, 1 Fe at 1.94 Å, 4 Rb at 2.84–2.93 Å
O ×1 at 0.7439 0.0526 0.6649; neighbours 1 Mg at 1.91 Å, 1 Fe at 1.94 Å, 4 Rb at 2.75–3.03 Å
O ×1 at 0.0712 0.8107 0.9339; neighbours 2 Fe at 1.89–2.15 Å, 6 Rb at 2.83–3.61 Å
O ×1 at 0.7054 0.7690 0.1437; neighbours 1 Fe at 1.85 Å, 5 Rb at 2.69–2.94 Å
O ×1 at 0.2974 0.1436 0.7626; neighbours 1 Fe at 1.92 Å, 1 Mg at 1.93 Å, 5 Rb at 2.87–3.45 Å
O ×1 at 0.9803 0.1709 0.0908; neighbours 2 Fe at 1.91–2.10 Å, 5 Rb at 2.87–3.30 Å
Volume 326.6 Å³ per formula unit, formation energy -2182 kJ/mol

K3CSbPO7
Space group P2_1 (No. 4), 26 atoms in the conventional cell
Cell: a = 6.194 Å, b = 6.950 Å, c = 10.294 Å, β = 105.99 °
K ×2 at 0.7991 0.2477 0.9442; neighbours 8 O at 2.58–3.53 Å
K ×2 at 0.2213 0.4841 0.6860; neighbours 7 O at 2.71–3.21 Å
K ×2 at 0.2207 0.0158 0.6859; neighbours 7 O at 2.71–3.22 Å
Sb ×2 at 0.7312 0.7506 0.6897; neighbours 4 O at 2.13–2.41 Å
P ×2 at 0.6900 0.2499 0.6174; neighbours 4 O at 1.52–1.56 Å
C ×2 at 0.6176 0.7507 0.9550; neighbours 3 O at 1.26–1.34 Å
O ×2 at 0.3421 0.2496 0.9180; neighbours 1 C at 1.26 Å, 4 K at 2.77–3.45 Å
O ×2 at 0.7939 0.7524 0.9035; neighbours 1 C at 1.34 Å, 1 Sb at 2.13 Å, 3 K at 2.58–3.53 Å
O ×2 at 0.4224 0.7500 0.8726; neighbours 1 C at 1.27 Å, 3 K at 2.62–2.71 Å
O ×2 at 0.7469 0.4273 0.7137; neighbours 1 P at 1.56 Å, 1 Sb at 2.26 Å, 3 K at 2.62–3.21 Å
O ×2 at 0.7480 0.0712 0.7126; neighbours 1 P at 1.56 Å, 1 Sb at 2.24 Å, 3 K at 2.62–3.22 Å
O ×2 at 0.4346 0.2493 0.5513; neighbours 1 P at 1.54 Å, 1 Sb at 2.41 Å, 2 K at 2.71 Å
O ×2 at 0.1683 0.7497 0.4817; neighbours 1 P at 1.52 Å, 4 K at 2.75–3.03 Å
Volume 213.0 Å³ per formula unit, formation energy -2498 kJ/mol

WOF4
Space group P2_1/c (No. 14), 48 atoms in the conventional cell
Cell: a = 10.413 Å, b = 4.750 Å, c = 15.237 Å, β = 116.36 °
W ×4 at 0.5717 0.5454 0.4163; neighbours 1 O at 1.67 Å, 5 F at 1.83–2.32 Å
W ×4 at 0.9354 0.4639 0.8305; neighbours 1 O at 1.67 Å, 5 F at 1.83–2.31 Å
O ×4 at 0.1672 0.7558 0.1427; neighbours 1 W at 1.67 Å
O ×4 at 0.3166 0.2602 0.1031; neighbours 1 W at 1.67 Å
F ×4 at 0.4022 0.7404 0.3529; neighbours 1 W at 1.84 Å
F ×4 at 0.5750 0.7090 0.5343; neighbours 2 W at 1.94–2.32 Å
F ×4 at 0.3021 0.7862 0.9997; neighbours 1 W at 1.84 Å
F ×4 at 0.7985 0.6969 0.7415; neighbours 1 W at 1.84 Å
F ×4 at 0.5167 0.2942 0.3150; neighbours 1 W at 1.83 Å
F ×4 at 0.9826 0.7269 0.9277; neighbours 1 W at 1.83 Å
F ×4 at 0.9327 0.2614 0.7185; neighbours 2 W at 1.95–2.31 Å
F ×4 at 0.1129 0.2999 0.8973; neighbours 1 W at 1.84 Å
Volume 84.4 Å³ per formula unit, formation energy -1499 kJ/mol

Er2NiGa3
Space group Cm (No. 8), 12 atoms in the conventional cell
Cell: a = 10.070 Å, b = 4.289 Å, c = 6.939 Å, β = 132.49 °
Er ×2 at 0.5375 0.0000 0.2886; neighbours 9 Ga at 2.94–3.20 Å, 3 Ni at 3.10–3.15 Å, 6 Er at 3.50–4.29 Å
Er ×2 at 0.4564 0.0000 0.7063; neighbours 9 Ga at 2.94–3.32 Å, 3 Ni at 2.96–2.99 Å, 6 Er at 3.50–4.29 Å
Ga ×2 at 0.3513 0.5000 0.3168; neighbours 1 Ni at 2.43 Å, 3 Ga at 2.57–2.90 Å, 6 Er at 2.94–3.32 Å
Ga ×2 at 0.8239 0.0000 0.8736; neighbours 2 Ni at 2.44 Å, 2 Ga at 2.63–2.90 Å, 6 Er at 3.00–3.13 Å
Ga ×2 at 0.1631 0.0000 0.0971; neighbours 3 Ga at 2.57–2.63 Å, 1 Ni at 2.67 Å, 6 Er at 2.94–3.20 Å
Ni ×2 at 0.6678 0.5000 0.7175; neighbours 4 Ga at 2.43–2.67 Å, 6 Er at 2.96–3.15 Å
Volume 110.5 Å³ per formula unit, formation energy -428 kJ/mol

LiSr2FeO3F
Space group Amm2 (No. 38), 16 atoms in the conventional cell
Cell: a = 3.687 Å, b = 3.518 Å, c = 17.757 Å
Sr ×2 at 0.5000 0.5000 0.1625; neighbours 3 O at 2.39–2.62 Å, 4 F at 2.58 Å
Sr ×2 at 0.0000 0.0000 0.3254; neighbours 5 O at 2.47–2.60 Å, 1 F at 2.51 Å
Li ×2 at 0.5000 0.0000 0.4903; neighbours 4 O at 1.90–2.08 Å
Fe ×2 at 0.0000 0.0000 0.0113; neighbours 4 O at 1.94–1.99 Å
O ×2 at 0.5000 0.0000 0.0532; neighbours 2 Fe at 1.99 Å, 2 Li at 2.08 Å, 2 Sr at 2.62 Å
O ×2 at 0.0000 0.0000 0.4648; neighbours 2 Li at 1.90 Å, 2 Fe at 1.94 Å, 1 Sr at 2.47 Å
O ×2 at 0.5000 0.5000 0.2971; neighbours 5 Sr at 2.39–2.60 Å
F ×2 at 0.0000 0.0000 0.1838; neighbours 5 Sr at 2.51–2.58 Å
Volume 115.1 Å³ per formula unit, formation energy -2022 kJ/mol

* * *

Polymorphs of Na4MgCuAs2O8 (±2 kcal/mol)

a) P-1, 227.5 Å³ per formula unit, energy above the lowest 6.5 kcal/mol
   Na: 4 to 5 O at 2.29–2.85 Å
   Mg: 6 O at 2.09–2.18 Å
   Cu: 2 O at 1.94 Å
   As: 4 O at 1.68–1.74 Å
   O: 1 As at 1.68–1.74 Å, 0 to 1 Mg at 2.09–2.18 Å, 1 to 4 Na at 2.29–2.85 Å, 0 to 1 Cu at 1.94 Å
b) P1, 213.9 Å³ per formula unit, energy above the lowest 0.0 kcal/mol
   Na: 4 to 6 O at 2.25–3.03 Å
   Mg: 5 O at 1.96–2.12 Å
   Cu: 2 O at 1.81–1.87 Å
   As: 4 O at 1.67–1.97 Å
   O: 1 As at 1.67–1.97 Å, 0 to 1 Mg at 1.96–2.12 Å, 1 to 3 Na at 2.25–3.03 Å, 0 to 1 Cu at 1.81–1.87 Å